Polymorphs of CrH20N2O6F5 (computed, ±5 kcal/mol)

a) P-3c1, 273.2 Å³ per formula unit, relative energy 0.0 kcal/mol
   Cr: 6 O at 1.98 Å
   H: 0 to 1 N at 1.03 Å, 0 to 1 O at 1.00 Å
   N: 4 H at 1.03 Å
   O: 2 H at 1.00 Å, 1 Cr at 1.98 Å

b) C2/c, 339.4 Å³ per formula unit, relative energy 303.6 kcal/mol
   Cr: 6 O at 1.79–2.02 Å
   H: 0 to 1 N at 1.02–1.06 Å, 0 to 1 O at 0.97–1.05 Å, 0 to 1 F at 0.96 Å
   N: 3 H at 1.02–1.06 Å
   O: 1 to 2 H at 0.97–1.05 Å, 1 Cr at 1.79–2.02 Å
   F: 0 to 1 H at 0.96 Å

* * *

Polymorphs of CrH9C3N6 (±12 kJ/mol)

1) R-3, 194.4 Å³ per formula unit, relative energy 0.0 kJ/mol; a = 11.143 Å, c = 10.847 Å
   Cr: 0 to 6 C at 2.06 Å, 0 to 6 N at 2.08 Å
   H: 1 N at 1.02 Å
   C: 1 N at 1.17 Å, 1 Cr at 2.06 Å
   N: 0 to 1 C at 1.17 Å, 0 to 3 H at 1.02 Å, 0 to 1 Cr at 2.08 Å

2) P-1, 200.0 Å³ per formula unit, relative energy 589.4 kJ/mol; a = 5.824 Å, b = 7.551 Å, c = 9.488 Å, α = 87.3 °, β = 79.2 °, γ = 77.5 °
   Cr: 2 H at 1.77–1.79 Å, 2 C at 1.96–2.04 Å, 2 to 4 N at 1.86–2.24 Å
   H: 0 to 2 Cr at 1.77–1.79 Å, 0 to 1 C at 1.09 Å, 0 to 1 N at 1.01 Å
   C: 0 to 3 H at 1.09 Å, 1 N at 1.18–1.42 Å, 0 to 1 Cr at 1.96–2.04 Å
   N: 0 to 1 N at 1.10–1.16 Å, 0 to 2 C at 1.18–1.42 Å, 0 to 2 Cr at 1.86–2.24 Å, 0 to 2 H at 1.01 Å

* * *

Polymorphs of CrHSe3O8 (±2 kcal/mol)

A) P2_1/c, 167.1 Å³ per formula unit, relative energy 23.7 kcal/mol; a = 7.144 Å, b = 12.091 Å, c = 10.361 Å, β = 131.7 °
   Cr: 6 O at 1.94–2.06 Å
   H: 1 O at 0.98 Å
   Se: 3 O at 1.63–1.92 Å
   O: 1 to 2 Se at 1.63–1.92 Å, 0 to 1 H at 0.98 Å, 0 to 1 Cr at 1.94–2.06 Å

B) Pnma, 182.3 Å³ per formula unit, relative energy 4.4 kcal/mol; a = 8.758 Å, b = 11.109 Å, c = 7.494 Å
   Cr: 6 O at 1.96–1.99 Å
   H: 1 O at 0.97 Å
   Se: 3 O at 1.66–1.79 Å
   O: 0 to 1 H at 0.97 Å, 1 to 2 Se at 1.66–1.79 Å, 0 to 1 Cr at 1.96–1.99 Å

C) P2_1/c, 170.0 Å³ per formula unit, relative energy 0.0 kcal/mol; a = 7.348 Å, b = 12.457 Å, c = 10.304 Å, β = 133.9 °
   Cr: 6 O at 1.96–1.99 Å
   H: 1 O at 1.00 Å
   Se: 3 O at 1.67–1.80 Å
   O: 1 to 2 Se at 1.67–1.80 Å, 0 to 1 Cr at 1.96–1.99 Å, 0 to 1 H at 1.00 Å

* * *

Polymorphs of CrHfO4 (±4 kJ/mol)

a) P2_1/c, 65.1 Å³ per formula unit, energy above the lowest 0.0 kJ/mol; a = 4.830 Å, b = 4.681 Å, c = 11.521 Å, β = 91.1 °
   Hf (0.231, 0.002, 0.336): 6 O at 2.01–2.20 Å
   Cr (0.738, 0.008, 0.929): 6 O at 1.79–2.00 Å
   O (0.411, 0.781, 0.186): 1 Cr at 1.79 Å, 2 Hf at 2.19 Å
   O (0.909, 0.777, 0.811): 1 Cr at 1.94 Å, 2 Hf at 2.04–2.08 Å
   O (0.441, 0.733, 0.449): 2 Cr at 1.84–1.97 Å, 1 Hf at 2.07 Å
   O (0.933, 0.722, 0.551): 2 Cr at 1.89–2.00 Å, 1 Hf at 2.01 Å

b) Pna2_1, 65.2 Å³ per formula unit, energy above the lowest 0.2 kJ/mol; a = 4.830 Å, b = 11.530 Å, c = 4.681 Å
   Hf (0.272, 0.415, 0.501): 6 O at 2.01–2.20 Å
   Cr (0.226, 0.678, 0.506): 6 O at 1.79–2.04 Å
   O (0.405, 0.560, 0.276): 1 Cr at 1.94 Å, 2 Hf at 2.04–2.08 Å
   O (0.445, 0.302, 0.226): 2 Cr at 1.91–1.94 Å, 1 Hf at 2.01 Å
   O (0.929, 0.700, 0.271): 2 Cr at 1.82–2.04 Å, 1 Hf at 2.07 Å
   O (0.914, 0.436, 0.220): 1 Cr at 1.79 Å, 2 Hf at 2.19 Å

* * *

Polymorphs of CrIn3 (±3 kJ/mol)

A) R-3m, 88.1 Å³ per formula unit, energy above the lowest 0.0 kJ/mol
   Cr: 6 In at 2.88 Å, 6 Cr at 3.29 Å
   In: 3 Cr at 2.88 Å, 9 In at 3.16–3.29 Å
   In: 12 In at 3.16–3.29 Å
B) P6_3/mmc, 86.3 Å³ per formula unit, energy above the lowest 2.3 kJ/mol
   Cr: 12 In at 3.07–3.16 Å
   In: 8 In at 3.03–3.19 Å, 4 Cr at 3.07–3.16 Å

* * *

Polymorphs of CrMoB4 (±7 meV/atom)

1) P6/mmm, 49.5 Å³ per formula unit, relative energy 0 meV/atom
   Cr: 12 B at 2.30 Å, 6 Cr at 3.00 Å, 2 Mo at 3.18 Å
   B: 3 B at 1.73 Å, 3 Cr at 2.30 Å, 3 Mo at 2.40 Å
   Mo: 12 B at 2.40 Å, 6 Mo at 3.00 Å, 2 Cr at 3.18 Å
2) Immm, 49.9 Å³ per formula unit, relative energy 12 meV/atom
   Cr: 12 B at 2.35–2.37 Å, 2 Cr at 3.00 Å, 6 Mo at 3.00–3.20 Å
   B: 3 B at 1.73 Å, 3 Cr at 2.35–2.37 Å, 3 Mo at 2.35–2.37 Å
   Mo: 12 B at 2.35–2.37 Å, 2 Mo at 3.00 Å, 6 Cr at 3.00–3.20 Å